Relaxed crystal structures (calculated, ±5 kJ/mol per atom)

### OsC4Cl2O4
Space group C2/c (No. 15), 44 atoms in the conventional cell
Cell: a = 6.549 Å, b = 10.150 Å, c = 11.499 Å, β = 96.24 °
Os ×4; neighbours 4 C at 1.92–1.99 Å, 2 Cl at 2.42 Å
C ×8; neighbours 1 O at 1.13 Å, 1 Os at 1.92 Å
C ×8; neighbours 1 O at 1.13 Å, 1 Os at 1.99 Å
Cl ×8; neighbours 1 Os at 2.42 Å
O ×8; neighbours 1 C at 1.13 Å
O ×8; neighbours 1 C at 1.13 Å
Volume 189.9 Å³ per formula unit, formation energy -912 kJ/mol

### Ba6In5N
Space group R-3c (No. 167), 72 atoms in the conventional cell
Cell: a = 8.171 Å, c = 43.865 Å
Ba ×36; neighbours 1 N at 2.77 Å, 5 In at 3.52–3.82 Å
In ×18; neighbours 4 In at 3.04 Å, 6 Ba at 3.52–3.82 Å
In ×12; neighbours 3 In at 3.04 Å, 6 Ba at 3.62–3.70 Å
N ×6; neighbours 6 Ba at 2.77 Å
Volume 422.7 Å³ per formula unit, formation energy -645 kJ/mol

### LiCrPO4
Space group Cc (No. 9), 224 atoms in the conventional cell
Cell: a = 16.839 Å, b = 9.689 Å, c = 16.761 Å, β = 98.55 °
Li ×4; neighbours 4 O at 1.92–2.11 Å
Li ×4; neighbours 4 O at 1.84–1.97 Å
Li ×4; neighbours 4 O at 1.90–1.99 Å
Li ×4; neighbours 4 O at 1.88–2.07 Å
Li ×4; neighbours 4 O at 1.91–2.19 Å
Li ×4; neighbours 4 O at 1.97–2.07 Å
Li ×4; neighbours 4 O at 1.91–2.11 Å
Li ×4; neighbours 4 O at 1.85–1.98 Å
Cr ×4; neighbours 5 O at 1.96–2.27 Å
Cr ×4; neighbours 5 O at 2.02–2.26 Å
Cr ×4; neighbours 5 O at 2.01–2.24 Å
Cr ×4; neighbours 5 O at 2.02–2.24 Å
Cr ×4; neighbours 4 O at 1.97–2.21 Å
Cr ×4; neighbours 4 O at 2.00–2.17 Å
Cr ×4; neighbours 5 O at 2.03–2.33 Å
Cr ×4; neighbours 5 O at 2.00–2.29 Å
P ×4; neighbours 4 O at 1.51–1.60 Å
P ×4; neighbours 4 O at 1.53 Å
P ×4; neighbours 4 O at 1.51–1.57 Å
P ×4; neighbours 4 O at 1.53–1.57 Å
P ×4; neighbours 4 O at 1.53–1.54 Å
P ×4; neighbours 4 O at 1.53 Å
P ×4; neighbours 4 O at 1.50–1.57 Å
P ×4; neighbours 4 O at 1.53–1.55 Å
O ×4; neighbours 1 P at 1.54 Å, 1 Li at 1.91 Å, 1 Cr at 2.02 Å
O ×4; neighbours 1 P at 1.51 Å, 1 Li at 1.91 Å, 1 Cr at 2.27 Å
O ×4; neighbours 1 P at 1.53 Å, 1 Li at 1.92 Å, 1 Cr at 2.26 Å
O ×4; neighbours 1 P at 1.57 Å, 1 Li at 2.00 Å, 2 Cr at 2.05–2.19 Å
O ×4; neighbours 1 P at 1.51 Å, 1 Li at 1.85 Å, 1 Cr at 2.07 Å
O ×4; neighbours 1 P at 1.53 Å, 1 Li at 1.94 Å, 1 Cr at 1.96 Å
O ×4; neighbours 1 P at 1.53 Å, 1 Li at 1.90 Å, 1 Cr at 2.05 Å
O ×4; neighbours 1 P at 1.54 Å, 1 Li at 1.94 Å, 1 Cr at 2.24 Å
O ×4; neighbours 1 P at 1.56 Å, 1 Li at 1.97 Å, 2 Cr at 2.14–2.29 Å
O ×4; neighbours 1 P at 1.53 Å, 1 Li at 1.91 Å, 1 Cr at 2.03 Å
O ×4; neighbours 1 P at 1.53 Å, 1 Li at 1.84 Å, 1 Cr at 2.03 Å
O ×4; neighbours 1 P at 1.51 Å, 1 Li at 1.97 Å, 1 Cr at 2.21 Å
O ×4; neighbours 1 P at 1.54 Å, 1 Li at 1.98 Å, 1 Cr at 2.02 Å
O ×4; neighbours 1 P at 1.53 Å, 1 Li at 1.99 Å, 1 Cr at 2.01 Å
O ×4; neighbours 1 P at 1.53 Å, 1 Li at 1.86 Å, 1 Cr at 2.02 Å
O ×4; neighbours 1 P at 1.57 Å, 1 Li at 2.07 Å, 2 Cr at 2.21–2.23 Å
O ×4; neighbours 1 P at 1.54 Å, 1 Li at 1.97 Å, 1 Cr at 2.00 Å
O ×4; neighbours 1 P at 1.54 Å, 1 Li at 1.89 Å, 1 Cr at 2.04 Å
O ×4; neighbours 1 P at 1.53 Å, 1 Li at 1.99 Å, 1 Cr at 2.03 Å
O ×4; neighbours 1 P at 1.57 Å, 2 Cr at 2.11–2.33 Å, 1 Li at 2.19 Å
O ×4; neighbours 1 P at 1.52 Å, 1 Li at 1.88 Å, 1 Cr at 2.06 Å
O ×4; neighbours 1 P at 1.54 Å, 1 Li at 1.98 Å, 1 Cr at 1.99 Å
O ×4; neighbours 1 P at 1.53 Å, 1 Cr at 2.00 Å, 1 Li at 2.10 Å
O ×4; neighbours 1 P at 1.53 Å, 1 Li at 1.91 Å, 1 Cr at 2.18 Å
O ×4; neighbours 1 P at 1.54 Å, 1 Li at 1.97 Å, 1 Cr at 2.06 Å
O ×4; neighbours 1 P at 1.57 Å, 1 Li at 2.11 Å, 2 Cr at 2.13–2.24 Å
O ×4; neighbours 1 P at 1.54 Å, 1 Cr at 1.97 Å, 1 Li at 2.07 Å
O ×4; neighbours 1 P at 1.50 Å, 1 Li at 1.92 Å, 1 Cr at 2.22 Å
O ×4; neighbours 1 P at 1.60 Å, 1 Li at 2.11 Å, 2 Cr at 2.15–2.17 Å
O ×4; neighbours 1 P at 1.53 Å, 1 Cr at 2.04 Å, 1 Li at 2.05 Å
O ×4; neighbours 1 P at 1.55 Å, 1 Li at 1.93 Å, 1 Cr at 2.00 Å
O ×4; neighbours 1 P at 1.54 Å, 1 Li at 1.93 Å, 1 Cr at 2.03 Å
Volume 84.5 Å³ per formula unit, formation energy -1615 kJ/mol

### BaMgCuYBiO5
Space group P4mm (No. 99), 10 atoms in the conventional cell
Cell: a = 3.844 Å, c = 11.720 Å
Ba ×1; neighbours 8 O at 2.72–2.84 Å
Y ×1; neighbours 8 O at 2.23–2.58 Å
Mg ×1; neighbours 4 O at 1.97 Å
Cu ×1; neighbours 4 O at 1.92 Å
Bi ×1; neighbours 1 O at 2.09 Å
O ×2; neighbours 2 Mg at 1.97 Å, 2 Y at 2.23 Å
O ×2; neighbours 2 Cu at 1.92 Å, 2 Y at 2.58 Å, 2 Ba at 2.72 Å
O ×1; neighbours 1 Bi at 2.09 Å, 4 Ba at 2.84 Å
Volume 173.2 Å³ per formula unit, formation energy -2194 kJ/mol

### Rb2HgScBr6
Space group Fm-3m (No. 225), 40 atoms in the conventional cell
Cell: a = 11.109 Å
Rb ×8; neighbours 12 Br at 3.93 Å
Sc ×4; neighbours 6 Br at 2.63 Å
Hg ×4; neighbours 6 Br at 2.93 Å
Br ×24; neighbours 1 Sc at 2.63 Å, 1 Hg at 2.93 Å, 4 Rb at 3.93 Å
Volume 342.8 Å³ per formula unit, formation energy -1510 kJ/mol

### ErZn2
Space group Imma (No. 74), 12 atoms in the conventional cell
Cell: a = 4.431 Å, b = 6.964 Å, c = 7.558 Å
Er ×4; neighbours 12 Zn at 3.03–3.17 Å, 6 Er at 3.51–4.43 Å
Zn ×8; neighbours 4 Zn at 2.55–2.94 Å, 6 Er at 3.03–3.17 Å
Volume 58.3 Å³ per formula unit, formation energy -115 kJ/mol


Relaxed crystal structure (±3 kJ/mol per atom)

### Na2SO9
Space group P1 (No. 1), 48 atoms in the conventional cell
Cell: a = 6.786 Å, b = 8.810 Å, c = 12.386 Å, α = 90.35 °, β = 100.95 °, γ = 94.34 °
Na ×1; neighbours 8 O at 2.26–2.96 Å
Na ×1; neighbours 6 O at 2.26–2.79 Å
Na ×1; neighbours 7 O at 2.28–2.73 Å
Na ×1; neighbours 6 O at 2.28–2.79 Å
Na ×1; neighbours 6 O at 2.30–2.79 Å
Na ×1; neighbours 6 O at 2.29–2.91 Å
Na ×1; neighbours 6 O at 2.28–2.72 Å
Na ×1; neighbours 6 O at 2.30–2.90 Å
S ×1; neighbours 2 O at 1.45 Å
S ×1; neighbours 4 O at 1.41–1.59 Å
S ×1; neighbours 4 O at 1.42–1.69 Å
S ×1; neighbours 4 O at 1.42–1.77 Å
O ×1; neighbours 2 S at 1.54–1.77 Å, 1 Na at 2.75 Å
O ×1; neighbours 1 S at 1.45 Å, 2 Na at 2.29–2.42 Å
O ×1; neighbours 1 S at 1.43 Å, 1 Na at 2.35 Å
O ×1; neighbours 2 S at 1.59–1.69 Å, 1 Na at 2.81 Å
O ×1; neighbours 1 O at 1.31 Å, 1 Na at 2.45 Å
O ×1; neighbours 1 O at 1.35 Å, 3 Na at 2.29–2.36 Å
O ×1; neighbours 1 O at 1.20 Å, 1 Na at 2.79 Å
O ×1; neighbours 1 O at 1.34 Å, 2 Na at 2.28–2.32 Å
O ×1; neighbours 1 O at 1.34 Å, 3 Na at 2.33–2.46 Å
O ×1; neighbours 1 O at 1.34 Å, 2 Na at 2.26–2.32 Å
O ×1; neighbours 1 O at 1.34 Å, 2 Na at 2.30 Å
O ×1; neighbours 1 O at 1.20 Å, 1 Na at 2.91 Å
O ×1; neighbours 1 O at 1.21 Å, 2 Na at 2.68–2.79 Å
O ×1; neighbours 1 O at 1.20 Å, 1 Na at 2.96 Å
O ×1; neighbours 1 O at 1.21 Å, 1 Na at 2.90 Å
O ×1; neighbours 1 O at 1.21 Å, 1 Na at 2.72 Å
O ×1; neighbours 1 O at 1.21 Å
O ×1; neighbours 1 O at 1.20 Å
O ×1; neighbours 1 O at 1.21 Å
O ×1; neighbours 1 O at 1.21 Å
O ×1; neighbours 1 S at 1.42 Å, 1 Na at 2.30 Å
O ×1; neighbours 1 S at 1.42 Å, 1 Na at 2.67 Å
O ×1; neighbours 1 S at 1.41 Å, 1 Na at 2.26 Å
O ×1; neighbours 1 S at 1.45 Å, 1 Na at 2.27 Å
O ×1; neighbours 1 S at 1.43 Å, 1 Na at 2.39 Å
O ×1; neighbours 1 S at 1.43 Å, 1 Na at 2.41 Å
O ×1; neighbours 1 S at 1.45 Å, 1 Na at 2.29 Å
O ×1; neighbours 1 S at 1.42 Å, 1 Na at 2.40 Å
O ×1; neighbours 1 O at 1.34 Å, 3 Na at 2.34–2.73 Å
O ×1; neighbours 1 O at 1.20 Å, 2 Na at 2.79–2.82 Å
O ×1; neighbours 1 O at 1.31 Å, 2 Na at 2.44–2.59 Å
O ×1; neighbours 1 O at 1.35 Å, 2 Na at 2.28–2.33 Å
O ×1; neighbours 1 O at 1.20 Å, 1 Na at 2.64 Å
O ×1; neighbours 1 O at 1.34 Å, 2 Na at 2.28–2.32 Å
O ×1; neighbours 1 O at 1.34 Å, 3 Na at 2.32–2.38 Å
O ×1; neighbours 1 O at 1.34 Å, 3 Na at 2.36–2.43 Å
Volume 181.2 Å³ per formula unit, formation energy -1043 kJ/mol